Relaxed crystal structures (calculated, from a machine-learned potential, ±5 kJ/mol per atom)

MnAl12
Space group Im-3 (No. 204), 26 atoms in the conventional cell
Cell: a = 7.446 Å
Mn ×2 at 0.5000 0.5000 0.5000; neighbours 12 Al at 2.66 Å
Al ×24 at 0.5000 0.8054 0.6860; neighbours 1 Mn at 2.66 Å, 10 Al at 2.75–2.90 Å
Volume 206.4 Å³ per formula unit, formation energy -107 kJ/mol

LiSrBS3
Space group Pnma (No. 62), 24 atoms in the conventional cell
Cell: a = 7.494 Å, b = 9.014 Å, c = 7.005 Å
Sr ×4 at 0.6436 0.7500 0.0282; neighbours 8 S at 2.97–3.19 Å
Li ×4 at 0.5000 0.5000 0.5000; neighbours 4 S at 2.42–2.56 Å
B ×4 at 0.2149 0.7500 0.0374; neighbours 3 S at 1.82 Å
S ×8 at 0.6950 0.0778 0.8675; neighbours 1 B at 1.82 Å, 1 Li at 2.56 Å, 3 Sr at 3.06–3.19 Å
S ×4 at 0.0226 0.7500 0.8762; neighbours 1 B at 1.83 Å, 2 Li at 2.42 Å, 2 Sr at 2.97–3.03 Å
Volume 118.3 Å³ per formula unit, formation energy -853 kJ/mol

Sr2MgTi6N2O11
Space group Cm (No. 8), 44 atoms in the conventional cell
Cell: a = 14.953 Å, b = 3.894 Å, c = 10.140 Å, β = 107.60 °
Sr ×2 at 0.9939 0.5000 0.1600; neighbours 8 O at 2.50–2.70 Å
Sr ×2 at 0.5507 0.0000 0.7783; neighbours 8 O at 2.61–3.32 Å, 3 N at 2.75–3.24 Å
Mg ×2 at 0.8559 0.5000 0.4186; neighbours 4 O at 1.94–2.00 Å
Ti ×2 at 0.8866 0.0000 0.8963; neighbours 5 O at 1.95–2.04 Å, 1 N at 1.95 Å, 2 Ti at 2.88 Å
Ti ×2 at 0.8064 0.0000 0.5948; neighbours 5 O at 1.90–2.21 Å, 1 N at 1.96 Å
Ti ×2 at 0.7947 0.0000 0.1995; neighbours 5 O at 1.81–2.10 Å, 2 Ti at 2.88 Å
Ti ×2 at 0.7415 0.5000 0.7823; neighbours 3 N at 1.83–2.00 Å, 3 O at 2.07–2.53 Å, 2 Ti at 2.88 Å
Ti ×2 at 0.6400 0.5000 0.4687; neighbours 5 O at 1.74–2.16 Å
Ti ×2 at 0.6533 0.5000 0.0710; neighbours 1 N at 1.79 Å, 4 O at 1.86–2.04 Å, 2 Ti at 2.88 Å
N ×2 at 0.7626 0.0000 0.7586; neighbours 4 Ti at 1.95–2.00 Å, 1 Sr at 3.24 Å
N ×2 at 0.6761 0.5000 0.9080; neighbours 2 Ti at 1.79–1.83 Å, 2 Sr at 2.75 Å
O ×2 at 0.9289 0.0000 0.7224; neighbours 2 Ti at 1.90–2.04 Å, 2 Sr at 2.61 Å
O ×2 at 0.8599 0.0000 0.4144; neighbours 2 Mg at 1.95 Å, 2 Ti at 2.10–2.21 Å
O ×2 at 0.8673 0.0000 0.0855; neighbours 2 Ti at 1.81–2.02 Å, 2 Sr at 2.66 Å
O ×2 at 0.8825 0.5000 0.8949; neighbours 3 Ti at 1.95–2.07 Å, 2 Sr at 2.70–3.09 Å
O ×2 at 0.7904 0.5000 0.5640; neighbours 4 Ti at 1.98–2.53 Å, 1 Mg at 2.00 Å
O ×2 at 0.7774 0.5000 0.2270; neighbours 1 Mg at 1.94 Å, 3 Ti at 1.99–2.04 Å
O ×2 at 0.6742 0.0000 0.4608; neighbours 3 Ti at 2.02 Å
O ×2 at 0.6556 0.0000 0.1179; neighbours 3 Ti at 1.99 Å, 2 Sr at 2.58–3.32 Å
O ×2 at 0.6117 0.5000 0.6290; neighbours 2 Ti at 1.80–2.09 Å, 2 Sr at 2.78 Å
O ×2 at 0.5431 0.5000 0.3210; neighbours 1 Ti at 1.74 Å, 2 Sr at 2.50 Å
O ×2 at 0.5231 0.5000 0.0079; neighbours 2 Ti at 1.86–2.01 Å, 4 Sr at 2.60–3.16 Å
Volume 281.4 Å³ per formula unit, formation energy -6082 kJ/mol

MgV2Cl4O2
Space group C2/m (No. 12), 18 atoms in the conventional cell
Cell: a = 13.027 Å, b = 3.453 Å, c = 8.594 Å, β = 116.89 °
Mg ×2 at 0.0000 0.5000 0.5000; neighbours 2 O at 2.04 Å, 4 Cl at 2.45 Å
V ×4 at 0.0042 0.0000 0.8050; neighbours 2 O at 1.89 Å, 3 Cl at 2.30–2.49 Å
Cl ×4 at 0.8601 0.0000 0.8891; neighbours 2 V at 2.30–2.42 Å
Cl ×4 at 0.3639 0.5000 0.4896; neighbours 2 Mg at 2.45 Å, 1 V at 2.49 Å
O ×4 at 0.9574 0.5000 0.2405; neighbours 2 V at 1.89 Å, 1 Mg at 2.04 Å
Volume 172.4 Å³ per formula unit, formation energy -1722 kJ/mol

CeSe2
Space group P6_3mc (No. 186), 12 atoms in the conventional cell
Cell: a = 4.035 Å, c = 24.845 Å
Ce ×2 at 0.6667 0.3333 0.3777; neighbours 6 Se at 2.87 Å
Ce ×2 at 0.6667 0.3333 0.1271; neighbours 6 Se at 2.87 Å
Se ×2 at 0.0000 0.0000 0.9451; neighbours 3 Ce at 2.87 Å
Se ×2 at 0.0000 0.0000 0.8099; neighbours 3 Ce at 2.88 Å
Se ×2 at 0.6667 0.3333 0.6948; neighbours 3 Ce at 2.87 Å
Se ×2 at 0.6667 0.3333 0.5593; neighbours 3 Ce at 2.87 Å
Volume 87.6 Å³ per formula unit, formation energy -418 kJ/mol

Pr10B9C12
Space group P4_12_12 (No. 92), 124 atoms in the conventional cell
Cell: a = 8.393 Å, c = 25.052 Å
Pr ×8 at 0.7071 0.2003 0.8209; neighbours 6 B at 2.67–3.08 Å, 6 C at 2.68–3.17 Å, 12 Pr at 3.67–5.06 Å
Pr ×8 at 0.4066 0.6944 0.9459; neighbours 8 C at 2.58–3.33 Å, 5 B at 2.71–3.12 Å, 9 Pr at 3.59–4.36 Å
Pr ×8 at 0.8966 0.0095 0.0602; neighbours 6 C at 2.61–2.87 Å, 5 B at 2.79–3.19 Å, 10 Pr at 3.30–4.85 Å
Pr ×8 at 0.3976 0.0914 0.2085; neighbours 6 C at 2.55–2.89 Å, 5 B at 2.80–3.19 Å, 10 Pr at 3.60–4.07 Å
Pr ×8 at 0.0101 0.6886 0.6686; neighbours 6 C at 2.58–3.32 Å, 5 B at 2.75–3.14 Å, 10 Pr at 3.64–4.07 Å
B ×8 at 0.1356 0.6321 0.8833; neighbours 2 C at 1.45 Å, 6 Pr at 2.81–3.12 Å
B ×8 at 0.6243 0.4948 0.6083; neighbours 1 C at 1.48 Å, 1 B at 1.64 Å, 6 Pr at 2.75–3.11 Å
B ×4 at 0.0847 0.9153 0.2500; neighbours 2 C at 1.48 Å, 6 Pr at 2.67–3.19 Å
B ×8 at 0.2890 0.2052 0.4757; neighbours 1 C at 1.47 Å, 1 B at 1.57 Å, 6 Pr at 2.79–3.19 Å
B ×8 at 0.4011 0.3036 0.8419; neighbours 1 C at 1.51 Å, 1 B at 1.64 Å, 5 Pr at 2.72–3.00 Å
C ×8 at 0.9726 0.2842 0.0129; neighbours 2 C at 1.35–1.37 Å, 6 Pr at 2.67–3.32 Å
C ×8 at 0.6093 0.8982 0.8103; neighbours 1 B at 1.45 Å, 5 Pr at 2.55–2.68 Å
C ×8 at 0.5088 0.4042 0.9501; neighbours 2 B at 1.48 Å, 5 Pr at 2.58–3.04 Å
C ×8 at 0.1868 0.3007 0.5826; neighbours 2 B at 1.45–1.47 Å, 5 Pr at 2.71–3.33 Å
C ×8 at 0.4927 0.1935 0.6843; neighbours 1 C at 1.35 Å, 5 Pr at 2.58–2.71 Å
C ×8 at 0.0863 0.7882 0.4680; neighbours 1 C at 1.37 Å, 1 B at 1.51 Å, 6 Pr at 2.75–3.27 Å
Volume 441.2 Å³ per formula unit, formation energy -1262 kJ/mol